# Relaxed crystal structures (computed, ±0.05 eV per atom)

### RbNa8Ga3P6
Space group Pnma (No. 62), 72 atoms in the conventional cell
Cell: a = 22.174 Å, b = 4.641 Å, c = 16.313 Å
Rb ×4 at 0.5005 0.7500 0.8080; neighbours 6 P at 3.45–3.60 Å, 2 Ga at 3.63 Å, 10 Na at 3.67–4.43 Å, 2 Rb at 4.64 Å
Na ×4 at 0.5518 0.7500 0.0326; neighbours 4 P at 2.90–3.03 Å, 5 Na at 3.38–3.43 Å, 3 Rb at 3.67–3.84 Å
Na ×4 at 0.5569 0.7500 0.3509; neighbours 4 P at 2.88–2.99 Å, 6 Na at 3.37–3.50 Å, 2 Rb at 3.70 Å
Na ×4 at 0.6808 0.7500 0.9216; neighbours 5 P at 2.93–3.19 Å, 2 Ga at 3.19 Å, 7 Na at 3.38–4.01 Å, 1 Rb at 4.41 Å
Na ×4 at 0.6814 0.7500 0.6928; neighbours 6 Ga at 3.24 Å, 6 P at 3.24–3.38 Å, 5 Na at 3.73–3.99 Å, 1 Rb at 4.43 Å
Na ×4 at 0.6919 0.7500 0.4571; neighbours 5 P at 2.89–3.25 Å, 2 Ga at 3.21 Å, 8 Na at 3.46–3.87 Å
Na ×4 at 0.8377 0.7500 0.7995; neighbours 5 P at 2.88–3.31 Å, 2 Ga at 3.15 Å, 7 Na at 3.40–4.01 Å, 1 Rb at 4.01 Å
Na ×4 at 0.8410 0.7500 0.5806; neighbours 5 P at 2.92–3.25 Å, 2 Ga at 3.20 Å, 7 Na at 3.41–3.99 Å, 1 Rb at 3.98 Å
Na ×4 at 0.0397 0.7500 0.9439; neighbours 5 P at 2.87–3.22 Å, 2 Ga at 3.15 Å, 7 Na at 3.37–3.85 Å, 1 Rb at 4.20 Å
Ga ×4 at 0.7160 0.7500 0.1910; neighbours 3 P at 2.24–2.31 Å, 6 Na at 3.15–3.25 Å
Ga ×4 at 0.8646 0.7500 0.0691; neighbours 3 P at 2.26–2.31 Å, 6 Na at 3.15–3.24 Å
Ga ×4 at 0.8733 0.7500 0.3096; neighbours 3 P at 2.26–2.33 Å, 4 Na at 3.19–3.24 Å, 2 Rb at 3.63 Å
P ×4 at 0.6149 0.7500 0.1920; neighbours 1 Ga at 2.24 Å, 6 Na at 2.89–3.11 Å, 2 Rb at 3.45 Å
P ×4 at 0.7611 0.7500 0.0640; neighbours 2 Ga at 2.30 Å, 7 Na at 2.93–3.38 Å
P ×4 at 0.7682 0.7500 0.3136; neighbours 2 Ga at 2.31–2.33 Å, 7 Na at 2.89–3.31 Å
P ×4 at 0.9103 0.7500 0.9455; neighbours 1 Ga at 2.26 Å, 8 Na at 2.87–3.25 Å
P ×4 at 0.9173 0.7500 0.4344; neighbours 1 Ga at 2.26 Å, 6 Na at 2.90–3.19 Å, 2 Rb at 3.60 Å
P ×4 at 0.9245 0.7500 0.1845; neighbours 2 Ga at 2.31–2.33 Å, 5 Na at 2.99–3.30 Å, 2 Rb at 3.49 Å
Volume 419.7 Å³ per formula unit, formation energy -9.31 eV per formula unit

### Na3Sr3GaP4
Space group P6_3mc (No. 186), 22 atoms in the conventional cell
Cell: a = 9.332 Å, c = 7.329 Å
Na ×6 at 0.8654 0.7308 0.6695; neighbours 4 P at 2.85–3.23 Å, 4 Sr at 3.38–3.76 Å, 2 Na at 3.77 Å
Sr ×6 at 0.4772 0.5228 0.5000; neighbours 6 P at 3.10–3.44 Å, 2 Ga at 3.20–3.60 Å, 4 Na at 3.38–3.76 Å, 4 Sr at 3.74–4.03 Å
Ga ×2 at 0.3333 0.6667 0.8746; neighbours 4 P at 2.42–2.49 Å, 6 Sr at 3.20–3.60 Å
P ×2 at 0.6667 0.3333 0.7149; neighbours 1 Ga at 2.49 Å, 6 Sr at 3.13–3.44 Å, 3 Na at 3.23 Å
P ×6 at 0.1901 0.3802 0.7800; neighbours 1 Ga at 2.42 Å, 3 Na at 2.85–2.99 Å, 4 Sr at 3.10–3.20 Å
Volume 276.3 Å³ per formula unit, formation energy -10.19 eV per formula unit

### Na3GaS3
Space group P2_1/c (No. 14), 56 atoms in the conventional cell
Cell: a = 13.562 Å, b = 12.040 Å, c = 7.607 Å, β = 98.47 °
Na ×4 at 0.5159 0.2492 0.0004; neighbours 6 S at 2.73–3.52 Å
Na ×4 at 0.7401 0.6936 0.5416; neighbours 5 S at 2.75–3.10 Å
Na ×4 at 0.9744 0.7320 0.4221; neighbours 5 S at 2.74–3.13 Å
Na ×4 at 0.8671 0.0888 0.3912; neighbours 6 S at 2.79–3.35 Å
Na ×4 at 0.2550 0.6702 0.5048; neighbours 6 S at 2.80–3.17 Å
Na ×4 at 0.6930 0.5198 0.0809; neighbours 4 S at 2.78–2.85 Å
Ga ×4 at 0.4266 0.4929 0.3197; neighbours 4 S at 2.23–2.35 Å
Ga ×4 at 0.9344 0.0227 0.8151; neighbours 4 S at 2.22–2.34 Å
S ×4 at 0.1287 0.8117 0.2641; neighbours 1 Ga at 2.22 Å, 6 Na at 2.74–3.13 Å
S ×4 at 0.6498 0.3584 0.8120; neighbours 1 Ga at 2.23 Å, 6 Na at 2.80–3.05 Å
S ×4 at 0.5995 0.5040 0.3820; neighbours 2 Ga at 2.33–2.35 Å, 5 Na at 2.78–3.52 Å
S ×4 at 0.8935 0.5318 0.5891; neighbours 2 Ga at 2.33 Å, 4 Na at 2.79–3.17 Å
S ×4 at 0.6208 0.8293 0.3020; neighbours 1 Ga at 2.23 Å, 5 Na at 2.73–2.89 Å
S ×4 at 0.8868 0.6100 0.1143; neighbours 1 Ga at 2.24 Å, 6 Na at 2.77–3.35 Å
Volume 153.6 Å³ per formula unit, formation energy -8.74 eV per formula unit